## Median bond lengths in relaxed crystals (computed)

bond: Ti–F, Zr–F, Hf–F
neighbours: 8, 8, 8
average length, median (Å): 2.22, 2.12, 2.11
average length, middle 80% (Å): 2.20–2.25, 2.10–2.16, 2.09–2.14
crystals: 5, 56, 9
example: TiF2, KCuZrF7, K3Ag2Hf4F23

* * *

## Crystal structures of Na2TiF6 (±6 kJ/mol)

1) P-3m1, 118.2 Å³ per formula unit, energy above the lowest 33.8 kJ/mol
   Na: 6 F at 2.27–2.31 Å
   Ti: 6 F at 1.86 Å
   Ti: 6 F at 1.86 Å
   F: 1 Ti at 1.87 Å, 2 Na at 2.27 Å
   F: 1 Ti at 1.86 Å, 2 Na at 2.31 Å
   F: 1 Ti at 1.86 Å, 2 Na at 2.27 Å

2) P321, 121.9 Å³ per formula unit, energy above the lowest 0.0 kJ/mol
   Na: 6 F at 2.28–2.39 Å
   Na: 6 F at 2.20–2.31 Å
   Ti: 6 F at 1.86 Å
   Ti: 6 F at 1.86 Å
   F: 1 Ti at 1.86 Å, 2 Na at 2.29–2.31 Å
   F: 1 Ti at 1.86 Å, 2 Na at 2.20–2.39 Å
   F: 1 Ti at 1.86 Å, 2 Na at 2.28–2.31 Å

* * *

## Mixtures of solids and their lowest-energy products at 0 K

TiF4 + HF: no products of lower energy found
CaCl2 + PaCl5: no products of lower energy found
Tm2S3 + In2S3: no products of lower energy found
SiBr4 + 2 Sr → Si + 2 SrBr2   -232 ± 3 kcal/mol
GeSe2 + Zr → Ge + ZrSe2   -83 ± 4 kcal/mol
PbCl2 + PCl3: no products of lower energy found

* * *

## Crystal structures of TiF4 (±7 meV/atom)

A) Pnma, 68.4 Å³ per formula unit, relative energy 0 meV/atom
   Ti: 6 F at 1.72–1.98 Å
   F: 1 to 2 Ti at 1.72–1.98 Å

B) P-1, 66.4 Å³ per formula unit, relative energy 33 meV/atom
   Ti: 6 F at 1.73–2.08 Å
   F: 1 to 2 Ti at 1.73–2.08 Å

* * *

## Median bond lengths in relaxed crystals

{"bond": "Ti(IV)–F", "neighbours": "6", "average length, median (Å)": "1.86", "average length, middle 80% (Å)": "1.85–1.87", "crystals": "17", "example": "MgTiF6"}
{"bond": "Zr(IV)–F", "neighbours": "6", "average length, median (Å)": "2.01", "average length, middle 80% (Å)": "2.00–2.01", "crystals": "18", "example": "LuZrF7"}
{"bond": "Hf(IV)–F", "neighbours": "6", "average length, median (Å)": "2.00", "average length, middle 80% (Å)": "2.00–2.00", "crystals": "7", "example": "LuHfF7"}

* * *

## Crystal structures of TiPO4F (±1.1 kcal/mol)

a) P1, 93.0 Å³ per formula unit, relative energy 66.6 kcal/mol
   Ti: 4 to 5 O at 1.86–1.96 Å, 1 to 2 F at 1.79–1.97 Å
   P: 3 O at 1.51–1.53 Å, 1 P at 2.18 Å
   O: 0 to 1 P at 1.51–1.53 Å, 1 to 2 Ti at 1.86–1.96 Å, 0 to 1 O at 1.45 Å
   F: 1 to 2 Ti at 1.79–1.97 Å

b) C2/c, 81.6 Å³ per formula unit, relative energy 0.0 kcal/mol
   Ti: 4 O at 1.89 Å, 2 F at 1.94 Å
   P: 4 O at 1.52 Å
   O: 1 P at 1.52 Å, 1 Ti at 1.89 Å
   F: 2 Ti at 1.94 Å